## Relaxed crystal structures (computed, from a machine-learned potential, ±0.05 eV per atom)

### MgIn2
Space group C2/m (No. 12), 12 atoms in the conventional cell
Cell: a = 11.952 Å, b = 3.337 Å, c = 7.488 Å, β = 107.17 °
Mg ×4 at 0.4709 0.5000 0.7030; neighbours 9 In at 3.11–3.33 Å, 3 Mg at 3.31–3.34 Å
In ×4 at 0.1819 0.5000 0.6299; neighbours 5 Mg at 3.11–3.33 Å, 7 In at 3.22–3.34 Å
In ×4 at 0.3608 0.0000 0.9645; neighbours 4 Mg at 3.14–3.17 Å, 8 In at 3.21–3.34 Å
Volume 71.3 Å³ per formula unit, formation energy -0.14 eV per formula unit

### Mg2In
Space group Cmcm (No. 63), 12 atoms in the conventional cell
Cell: a = 3.363 Å, b = 15.787 Å, c = 5.063 Å
Mg ×4 at 0.5000 0.7254 0.2500; neighbours 4 In at 3.08–3.11 Å, 8 Mg at 3.13–3.36 Å
Mg ×4 at 0.0000 0.5580 0.2500; neighbours 6 Mg at 3.12–3.36 Å, 6 In at 3.15 Å
In ×4 at 0.0000 0.8889 0.2500; neighbours 10 Mg at 3.08–3.15 Å, 2 In at 3.36 Å
Volume 67.2 Å³ per formula unit, formation energy -0.25 eV per formula unit

### Mg5In2
Space group Ibam (No. 72), 28 atoms in the conventional cell
Cell: a = 7.304 Å, b = 14.151 Å, c = 6.152 Å
Mg ×8 at 0.6591 0.9149 0.5000; neighbours 4 In at 2.93–3.17 Å, 5 Mg at 3.17–3.35 Å
Mg ×4 at 0.5000 0.5000 0.7500; neighbours 4 In at 3.02 Å, 8 Mg at 3.08–3.31 Å
Mg ×8 at 0.5000 0.7340 0.7500; neighbours 4 In at 2.93–3.07 Å, 5 Mg at 3.08–3.31 Å
In ×8 at 0.2651 0.8774 0.5000; neighbours 10 Mg at 2.93–3.17 Å
Volume 159.0 Å³ per formula unit, formation energy -0.73 eV per formula unit

### MgIn5
Space group P-6m2 (No. 187), 6 atoms in the conventional cell
Cell: a = 3.310 Å, c = 15.696 Å
Mg ×1 at 0.3333 0.6667 0.5000; neighbours 6 In at 3.12 Å, 6 Mg at 3.31 Å
In ×2 at 0.6667 0.3333 0.6570; neighbours 3 Mg at 3.12 Å, 9 In at 3.27–3.31 Å
In ×2 at 0.3333 0.6667 0.8261; neighbours 12 In at 3.27–3.33 Å
In ×1 at 0.6667 0.3333 0.0000; neighbours 12 In at 3.31–3.33 Å
Volume 148.9 Å³ per formula unit, formation energy -0.05 eV per formula unit


## Relaxed crystal structures (±5 kJ/mol per atom)

MgIn5
Space group C2/m (No. 12), 12 atoms in the conventional cell
Cell: a = 10.805 Å, b = 3.331 Å, c = 8.945 Å, β = 114.17 °
Mg ×2 at 0.5000 0.5000 0.0000; neighbours 10 In at 3.14–3.36 Å, 2 Mg at 3.33 Å
In ×4 at 0.6596 0.0000 0.8388; neighbours 3 Mg at 3.14–3.36 Å, 9 In at 3.21–3.33 Å
In ×4 at 0.8291 0.5000 0.6738; neighbours 2 Mg at 3.21 Å, 10 In at 3.24–3.33 Å
In ×2 at 0.0000 0.0000 0.5000; neighbours 12 In at 3.25–3.33 Å
Volume 146.8 Å³ per formula unit, formation energy −18 kJ/mol

MgIn2
Space group C2/m (No. 12), 12 atoms in the conventional cell
Cell: a = 13.895 Å, b = 3.349 Å, c = 6.330 Å, β = 105.78 °
Mg ×4 at 0.1640 0.5000 0.0824; neighbours 8 In at 3.09–3.24 Å, 4 Mg at 3.31–3.35 Å
In ×4 at 0.4961 0.5000 0.7498; neighbours 8 In at 3.14–3.35 Å, 4 Mg at 3.16–3.19 Å
In ×4 at 0.1714 0.5000 0.5992; neighbours 4 Mg at 3.09–3.24 Å, 8 In at 3.21–3.35 Å
Volume 70.9 Å³ per formula unit, formation energy −18 kJ/mol

MgIn2
Space group Cmcm (No. 63), 12 atoms in the conventional cell
Cell: a = 4.419 Å, b = 14.080 Å, c = 4.523 Å
Mg ×4 at 0.5000 0.9149 0.7500; neighbours 10 In at 3.16–3.25 Å, 2 Mg at 3.30 Å
In ×4 at 0.0000 0.7505 0.7500; neighbours 8 In at 3.16–3.31 Å, 4 Mg at 3.20–3.25 Å
In ×4 at 0.5000 0.5773 0.7500; neighbours 6 In at 3.14–3.31 Å, 6 Mg at 3.16–3.18 Å
Volume 70.4 Å³ per formula unit, formation energy −21 kJ/mol